Relaxed crystal structures (computed, ±0.05 eV per atom)

Rb2AgNiF6
Space group I4/mmm (No. 139), 20 atoms in the conventional cell
Cell: a = 5.795 Å, c = 8.833 Å
Rb ×4 at 0.0000 0.5000 0.7500
Ni ×2 at 0.5000 0.5000 0.5000
Ag ×2 at 0.5000 0.5000 0.0000
F ×8 at 0.2463 0.7537 0.0000
F ×4 at 0.5000 0.5000 0.7215
Volume 148.3 Å³ per formula unit, formation energy -22.82 eV per formula unit

---

KZrF5
Space group P-1 (No. 2), 42 atoms in the conventional cell
Cell: a = 7.324 Å, b = 8.414 Å, c = 10.606 Å, α = 75.56 °, β = 72.00 °, γ = 66.29 °
K ×2 at 0.7154 0.5054 0.7707
K ×2 at 0.7461 0.1531 0.0709
K ×2 at 0.2241 0.1860 0.5718
Zr ×2 at 0.7658 0.6595 0.0813
Zr ×2 at 0.7416 0.3342 0.4313
Zr ×2 at 0.2823 0.9730 0.2557
F ×2 at 0.6271 0.1301 0.5544
F ×2 at 0.9807 0.7242 0.1100
F ×2 at 0.3326 0.1292 0.0624
F ×2 at 0.8217 0.2396 0.6240
F ×2 at 0.0324 0.5769 0.5965
F ×2 at 0.3883 0.1138 0.8015
F ×2 at 0.0095 0.1115 0.3884
F ×2 at 0.6650 0.5042 0.0293
F ×2 at 0.5772 0.2369 0.8608
F ×2 at 0.6892 0.2492 0.2944
F ×2 at 0.9881 0.5958 0.8960
F ×2 at 0.0630 0.9959 0.1730
F ×2 at 0.5923 0.5558 0.5391
F ×2 at 0.3458 0.1654 0.2891
F ×2 at 0.6863 0.5567 0.2798
Volume 93.9 Å³ per formula unit, formation energy -26.56 eV per formula unit

---

Ti5Ga3
Space group I4/mcm (No. 140), 32 atoms in the conventional cell
Cell: a = 10.197 Å, c = 5.012 Å
Ti ×16 at 0.7225 0.5783 0.5000
Ti ×4 at 0.0000 0.5000 0.2500
Ga ×8 at 0.1641 0.6641 0.5000
Ga ×4 at 0.0000 0.0000 0.7500
Volume 130.3 Å³ per formula unit, formation energy -3.57 eV per formula unit

---

Y4C4I3Br
Space group Cm (No. 8), 24 atoms in the conventional cell
Cell: a = 7.130 Å, b = 3.839 Å, c = 20.493 Å, β = 94.13 °
Y ×2 at 0.1442 0.0000 0.0725
Y ×2 at 0.1408 0.0000 0.5625
Y ×2 at 0.3546 0.5000 0.4253
Y ×2 at 0.3583 0.5000 0.9355
C ×2 at 0.4256 0.0000 0.0209
C ×2 at 0.4219 0.0000 0.5109
C ×2 at 0.0730 0.5000 0.4767
C ×2 at 0.0768 0.5000 0.9871
I ×2 at 0.1738 0.0000 0.8334
I ×2 at 0.3287 0.5000 0.1745
I ×2 at 0.3250 0.5000 0.6647
Br ×2 at 0.1770 0.0000 0.3360
Volume 279.7 Å³ per formula unit, formation energy -13.33 eV per formula unit